Relaxed crystal structures (computed, ±5 kJ/mol per atom)

### LiPd2Si
Space group Fm-3m (No. 225), 16 atoms in the conventional cell
Cell: a = 5.870 Å
Li ×4 at 0.0000 0.0000 0.0000; neighbours 8 Pd at 2.54 Å, 6 Si at 2.94 Å
Si ×4 at 0.5000 0.5000 0.5000; neighbours 8 Pd at 2.54 Å, 6 Li at 2.94 Å
Pd ×8 at 0.7500 0.7500 0.7500; neighbours 4 Si at 2.54 Å, 4 Li at 2.54 Å, 6 Pd at 2.94 Å
Volume 50.6 Å³ per formula unit, formation energy -262 kJ/mol

### LiPd2Sn6
Space group P4/mbm (No. 127), 18 atoms in the conventional cell
Cell: a = 6.607 Å, c = 8.562 Å
Li ×2 at 0.5000 0.5000 0.5000; neighbours 2 Pd at 2.74 Å, 8 Sn at 2.92 Å
Sn ×4 at 0.3364 0.8364 0.0000; neighbours 4 Pd at 2.91 Å, 3 Sn at 3.06–3.22 Å
Sn ×8 at 0.1582 0.6582 0.3214; neighbours 2 Pd at 2.77 Å, 2 Li at 2.92 Å, 3 Sn at 2.96–3.22 Å
Pd ×4 at 0.0000 0.0000 0.1797; neighbours 1 Li at 2.74 Å, 8 Sn at 2.77–2.91 Å, 1 Pd at 3.08 Å
Volume 186.9 Å³ per formula unit, formation energy -316 kJ/mol

### LiSr2Pd
Space group Amm2 (No. 38), 8 atoms in the conventional cell
Cell: a = 4.476 Å, b = 4.490 Å, c = 11.915 Å
Sr ×2 at 0.0000 0.0000 0.2717; neighbours 3 Pd at 3.36–3.46 Å, 4 Li at 3.36 Å, 10 Sr at 4.05–4.49 Å
Sr ×2 at 0.5000 0.5000 0.4882; neighbours 3 Li at 3.19–3.69 Å, 4 Pd at 3.29 Å, 10 Sr at 4.05–4.49 Å
Li ×2 at 0.5000 0.0000 0.6782; neighbours 2 Pd at 2.63 Å, 7 Sr at 3.19–3.69 Å
Pd ×2 at 0.0000 0.0000 0.5620; neighbours 2 Li at 2.63 Å, 7 Sr at 3.29–3.46 Å
Volume 119.7 Å³ per formula unit, formation energy -115 kJ/mol

### LiPd2Te
Space group Fm-3m (No. 225), 16 atoms in the conventional cell
Cell: a = 6.326 Å
Li ×4 at 0.5000 0.5000 0.5000; neighbours 8 Pd at 2.74 Å, 6 Te at 3.16 Å
Te ×4 at 0.5000 0.5000 0.0000; neighbours 8 Pd at 2.74 Å, 6 Li at 3.16 Å
Pd ×8 at 0.7500 0.7500 0.2500; neighbours 4 Te at 2.74 Å, 4 Li at 2.74 Å, 6 Pd at 3.16 Å
Volume 63.3 Å³ per formula unit, formation energy -214 kJ/mol